MgCuSi2O6 polymorphs (computed, from a machine-learned potential, ±6 kJ/mol)

1) Pbca, 104.8 Å³ per formula unit, energy above the lowest 0.0 kJ/mol; a = 5.220 Å, b = 18.119 Å, c = 8.863 Å
   Mg: 6 O at 2.01–2.18 Å
   Cu: 5 O at 1.91–2.31 Å
   Si: 4 O at 1.60–1.65 Å
   O: 1 to 2 Si at 1.60–1.65 Å, 0 to 1 Cu at 1.91–2.31 Å, 0 to 2 Mg at 2.01–2.18 Å

2) P-1, 102.1 Å³ per formula unit, energy above the lowest 35.7 kJ/mol; a = 4.940 Å, b = 6.343 Å, c = 6.734 Å, α = 87.4 °, β = 78.8 °, γ = 80.7 °
   Mg: 5 O at 1.94–2.26 Å
   Cu: 6 O at 1.92–2.41 Å
   Si: 4 O at 1.57–1.68 Å
   O: 1 to 2 Si at 1.57–1.68 Å, 0 to 1 Mg at 1.94–2.26 Å, 0 to 2 Cu at 1.92–2.41 Å

Cu2SiL3 (Cc), L = S, Se and Te (±0.03 eV per atom)

| compound | a (Å) | b (Å) | c (Å) | β (°) | volume per formula unit (Å³) | L–Si distance (Å) | energy of formation (eV per formula unit) |
| --- | --- | --- | --- | --- | --- | --- | --- |
| Cu2SiS3 | 6.304 | 11.175 | 6.255 | 107.7 | 104.9 | 2.08 | -3.69 |
| Cu2SiSe3 | 6.644 | 11.748 | 6.619 | 107.9 | 122.9 | 2.23 | -2.60 |
| Cu2SiTe3 | 7.179 | 12.571 | 7.173 | 108.5 | 153.4 | 2.48 | -0.96 |

ZCu2Si2 (I4/mmm), Z = La, Ce, Pr, Nd, Sm, Eu, Gd and Tb (±5 kJ/mol per atom)

compound: LaCu2Si2, CeCu2Si2, PrCu2Si2, NdCu2Si2, SmCu2Si2, EuCu2Si2, GdCu2Si2, TbCu2Si2
a (Å): 4.136, 4.078, 4.064, 4.044, 4.012, 4.062, 3.984, 3.962
c (Å): 9.892, 9.864, 9.899, 9.903, 9.901, 9.886, 9.912, 9.920
volume per formula unit (Å³): 84.6, 82.0, 81.8, 81.0, 79.7, 81.6, 78.7, 77.8
Z–Si distance (Å): 3.16, 3.12, 3.11, 3.10, 3.07, 3.11, 3.05, 3.04
formation energy (kJ/mol): −292, −306, −304, −303, −299, −211, −295, −296

CuSi2P3 polymorphs (±7 meV/atom)

1) Cm, 106.3 Å³ per formula unit, relative energy 143 meV/atom
   Cu: 4 P at 2.23–2.31 Å
   Si: 4 P at 2.15–2.31 Å
   P: 1 to 4 Si at 2.15–2.31 Å, 0 to 3 Cu at 2.23–2.31 Å

2) P1, 106.4 Å³ per formula unit, relative energy 0 meV/atom
   Cu: 4 P at 2.23–2.28 Å
   Si: 4 P at 2.17–2.37 Å
   P: 2 to 4 Si at 2.17–2.37 Å, 0 to 2 Cu at 2.23–2.28 Å

3) I-4m2, 106.8 Å³ per formula unit, relative energy 27 meV/atom
   Cu: 4 P at 2.26 Å
   Si: 4 P at 2.22–2.30 Å
   P: 2 to 4 Si at 2.22–2.30 Å, 0 to 2 Cu at 2.26 Å